# Polymorphs of AgGa3 (calculated, machine-learned potential, ±7 meV/atom)

1) Fm-3m, 71.8 Å³ per formula unit, energy above the lowest 45 meV/atom
   Ga: 4 Ga at 2.86 Å, 4 Ag at 2.86 Å
   Ga: 8 Ga at 2.86 Å, 6 Ag at 3.30 Å
   Ag: 14 Ga at 2.86–3.30 Å

2) I4/mmm, 69.6 Å³ per formula unit, energy above the lowest 0 meV/atom
   Ga: 8 Ga at 2.90 Å, 4 Ag at 2.90 Å
   Ga: 8 Ga at 2.90 Å, 4 Ag at 2.92 Å
   Ag: 12 Ga at 2.90 Å

3) P6_3/mmc, 71.0 Å³ per formula unit, energy above the lowest 24 meV/atom
   Ga: 8 Ga at 2.86–3.00 Å, 4 Ag at 2.86–3.00 Å
   Ag: 12 Ga at 2.86–3.00 Å

* * *

# Crystal structures (±5 kJ/mol per atom)

Ag2InGaTe2Se2
Space group C2 (No. 5), 16 atoms in the conventional cell
Cell: a = 8.766 Å, b = 11.784 Å, c = 6.122 Å, β = 134.12 °
In ×2 at 0.5000 0.0043 0.5000
Ga ×2 at 0.5000 0.2431 0.0000
Ag ×2 at 0.0000 0.2378 0.0000
Ag ×2 at 0.0000 0.0165 0.5000
Te ×4 at 0.2637 0.3694 0.5158
Se ×4 at 0.2758 0.1298 0.0139
Volume 227.0 Å³ per formula unit, formation energy -330 kJ/mol

LiAg2Ga
Space group Fm-3m (No. 225), 16 atoms in the conventional cell
Cell: a = 6.259 Å
Li ×4 at 0.0000 0.0000 0.5000
Ga ×4 at 0.0000 0.0000 0.0000
Ag ×8 at 0.2500 0.2500 0.2500
Volume 61.3 Å³ per formula unit, formation energy -81 kJ/mol

Li2AgGa
Space group I4/mmm (No. 139), 8 atoms in the conventional cell
Cell: a = 3.976 Å, c = 7.755 Å
Li ×4 at 0.5000 0.0000 0.7500
Ga ×2 at 0.5000 0.5000 0.0000
Ag ×2 at 0.0000 0.0000 0.0000
Volume 61.3 Å³ per formula unit, formation energy -74 kJ/mol

* * *

# Crystal structures (±3 kJ/mol per atom)

### Ag9GaSe6
Space group P2_13 (No. 198), 64 atoms in the conventional cell
Cell: a = 11.068 Å
Ga ×4 at 0.0093 0.0093 0.0093; neighbours 4 Se at 2.36–2.39 Å
Ag ×12 at 0.3255 0.5702 0.6358; neighbours 4 Se at 2.56–3.32 Å
Ag ×12 at 0.7253 0.7321 0.5319; neighbours 4 Se at 2.64–3.21 Å
Ag ×12 at 0.3308 0.5385 0.3641; neighbours 4 Se at 2.66–3.21 Å
Se ×4 at 0.5237 0.5237 0.5237; neighbours 9 Ag at 2.57–3.21 Å
Se ×4 at 0.1325 0.1325 0.1325; neighbours 1 Ga at 2.36 Å, 6 Ag at 2.65–3.32 Å
Se ×4 at 0.7646 0.7646 0.7646; neighbours 6 Ag at 2.64–2.71 Å
Se ×12 at 0.8991 0.1253 0.8649; neighbours 1 Ga at 2.39 Å, 5 Ag at 2.56–3.21 Å
Volume 338.9 Å³ per formula unit, formation energy -382 kJ/mol
Same arrangement of atoms: Ag9AlSe6

### Li7V3P8O29
Space group P1 (No. 1), 94 atoms in the conventional cell
Cell: a = 9.652 Å, b = 9.654 Å, c = 13.676 Å, α = 90.14 °, β = 90.32 °, γ = 119.97 °
Li: neighbours 4 to 5 O at 1.81–2.38 Å
V: neighbours 6 O at 1.81–2.04 Å
P: neighbours 4 O at 1.47–1.60 Å
O: neighbours 1 to 2 P at 1.47–1.60 Å, 0 to 2 Li at 1.81–2.38 Å, 0 to 1 V at 1.81–2.04 Å
Volume 551.9 Å³ per formula unit, formation energy -11683 kJ/mol